## Relaxed crystal structure (calculated, ±3 kJ/mol per atom)

K3ZnNCl4O3
Space group Pnma (No. 62), 48 atoms in the conventional cell
Cell: a = 9.165 Å, b = 9.568 Å, c = 11.869 Å
K ×8 at 0.8725 0.9928 0.6833; neighbours 3 O at 2.73–2.93 Å, 6 Cl at 3.27–3.60 Å
K ×4 at 0.5778 0.7500 0.4610; neighbours 3 O at 2.69–2.82 Å, 6 Cl at 3.12–3.54 Å
Zn ×4 at 0.1773 0.7500 0.5901; neighbours 4 Cl at 2.25–2.28 Å
N ×4 at 0.3429 0.7500 0.2695; neighbours 3 O at 1.25 Å
Cl ×4 at 0.1222 0.7500 0.7776; neighbours 1 Zn at 2.28 Å, 5 K at 3.13–3.45 Å
Cl ×8 at 0.3086 0.5576 0.5490; neighbours 1 Zn at 2.25 Å, 4 K at 3.12–3.28 Å
Cl ×4 at 0.5384 0.2500 0.9975; neighbours 1 Zn at 2.26 Å, 5 K at 3.31–3.60 Å
O ×8 at 0.4067 0.6366 0.2855; neighbours 1 N at 1.25 Å, 3 K at 2.73–2.93 Å
O ×4 at 0.7113 0.7500 0.2591; neighbours 1 N at 1.25 Å, 3 K at 2.69–2.73 Å
Volume 260.2 Å³ per formula unit, formation energy -1844 kJ/mol

---

## Relaxed crystal structures (±5 kJ/mol per atom)

Cs2NaNdF6
Space group Fm-3m (No. 225), 40 atoms in the conventional cell
Cell: a = 9.112 Å
Cs ×8 at 0.2500 0.7500 0.7500; neighbours 12 F at 3.22 Å
Na ×4 at 0.5000 0.5000 0.5000; neighbours 6 F at 2.30 Å
Nd ×4 at 0.0000 0.0000 0.0000; neighbours 6 F at 2.25 Å
F ×24 at 0.5000 0.0000 0.7474; neighbours 1 Nd at 2.25 Å, 1 Na at 2.30 Å, 4 Cs at 3.22 Å
Volume 189.1 Å³ per formula unit, formation energy -3411 kJ/mol
Same arrangement of atoms: Cs2CuYI6, Rb2LiSbF6, K2CuCeI6, Cs2NaYCl6

Bi2Ti4O11
Space group C2/c (No. 15), 68 atoms in the conventional cell
Cell: a = 14.568 Å, b = 3.808 Å, c = 14.910 Å, β = 92.91 °
Ti ×8 at 0.3537 0.7691 0.9822; neighbours 6 O at 1.87–2.00 Å
Ti ×8 at 0.0528 0.2482 0.1402; neighbours 6 O at 1.79–2.21 Å
Bi ×8 at 0.3212 0.6601 0.6797; neighbours 6 O at 2.15–2.92 Å
O ×8 at 0.2308 0.7638 0.9166; neighbours 2 Ti at 2.00 Å, 2 Bi at 2.19–2.80 Å
O ×8 at 0.0788 0.7458 0.1282; neighbours 3 Ti at 1.94–1.96 Å
O ×8 at 0.1384 0.2457 0.0339; neighbours 3 Ti at 1.87–2.07 Å
O ×8 at 0.4466 0.2529 0.5742; neighbours 2 Ti at 1.79–1.88 Å, 1 Bi at 2.92 Å
O ×8 at 0.3161 0.7578 0.2782; neighbours 3 Bi at 2.15–2.66 Å, 1 Ti at 2.21 Å
O ×4 at 0.5000 0.7220 0.2500; neighbours 2 Ti at 1.85 Å
Volume 206.5 Å³ per formula unit, formation energy -4415 kJ/mol

PrN
Space group P-6m2 (No. 187), 2 atoms in the conventional cell
Cell: a = 3.460 Å, c = 3.162 Å
Pr ×1 at 0.3333 0.6667 0.5000; neighbours 6 N at 2.55 Å
N ×1 at 0.0000 0.0000 0.0000; neighbours 6 Pr at 2.55 Å
Volume 32.8 Å³ per formula unit, formation energy -233 kJ/mol